## Crystal structures (calculated, from a machine-learned potential, ±0.05 eV per atom)

CuDy2B8O16
Space group P2_1/c (No. 14), 54 atoms in the conventional cell
Cell: a = 10.207 Å, b = 8.363 Å, c = 6.164 Å, β = 90.42 °
Dy ×4 at 0.8174 0.9902 0.5072; neighbours 8 O at 2.28–2.45 Å
Cu ×2 at 0.5000 0.5000 0.0000; neighbours 6 O at 1.94–2.38 Å
B ×4 at 0.3841 0.1887 0.1150; neighbours 3 O at 1.34–1.39 Å
B ×4 at 0.0001 0.8177 0.1114; neighbours 3 O at 1.34–1.40 Å
B ×4 at 0.6281 0.3067 0.6224; neighbours 3 O at 1.34–1.39 Å
B ×4 at 0.8061 0.5049 0.5079; neighbours 4 O at 1.45–1.48 Å
O ×4 at 0.9899 0.3372 0.9417; neighbours 1 B at 1.34 Å, 2 Dy at 2.31–2.37 Å
O ×4 at 0.7220 0.5883 0.3527; neighbours 2 B at 1.39–1.46 Å, 1 Dy at 2.44 Å
O ×4 at 0.5066 0.3773 0.6522; neighbours 2 B at 1.38 Å, 1 Cu at 2.38 Å
O ×4 at 0.8767 0.6170 0.6524; neighbours 2 B at 1.40–1.48 Å, 1 Dy at 2.44 Å
O ×4 at 0.6345 0.6587 0.9428; neighbours 1 B at 1.34 Å, 1 Cu at 1.94 Å, 1 Dy at 2.28 Å
O ×4 at 0.6423 0.3458 0.0633; neighbours 1 B at 1.34 Å, 1 Cu at 1.98 Å, 1 Dy at 2.28 Å
O ×4 at 0.1070 0.5822 0.6398; neighbours 2 B at 1.39–1.47 Å, 1 Dy at 2.43 Å
O ×4 at 0.2633 0.9038 0.8397; neighbours 2 B at 1.39–1.45 Å, 1 Dy at 2.45 Å
Volume 263.1 Å³ per formula unit, formation energy -77.15 eV per formula unit

CuEr2B4O10
Space group P2_1/c (No. 14), 34 atoms in the conventional cell
Cell: a = 4.523 Å, b = 7.210 Å, c = 9.281 Å, β = 90.54 °
Er ×4 at 0.4972 0.3963 0.8343; neighbours 8 O at 2.19–2.55 Å
Cu ×2 at 0.5000 0.0000 0.0000; neighbours 6 O at 1.93–2.28 Å
B ×4 at 0.9640 0.2666 0.0820; neighbours 4 O at 1.41–1.53 Å
B ×4 at 0.9695 0.5980 0.6612; neighbours 4 O at 1.43–1.51 Å
O ×4 at 0.1485 0.2190 0.9553; neighbours 2 B at 1.48 Å, 1 Cu at 2.28 Å, 1 Er at 2.33 Å
O ×4 at 0.8371 0.8330 0.2986; neighbours 2 B at 1.50 Å, 2 Er at 2.51–2.55 Å
O ×4 at 0.8219 0.0883 0.1387; neighbours 2 B at 1.51–1.53 Å, 1 Cu at 2.04 Å, 1 Er at 2.35 Å
O ×4 at 0.2852 0.9093 0.1646; neighbours 1 B at 1.43 Å, 1 Cu at 1.93 Å, 2 Er at 2.31–2.41 Å
O ×4 at 0.7332 0.1108 0.5421; neighbours 1 B at 1.41 Å, 2 Er at 2.19 Å
Volume 151.3 Å³ per formula unit, formation energy -50.64 eV per formula unit

Cu2FeBO5
Space group P1 (No. 1), 36 atoms in the conventional cell
Cell: a = 3.076 Å, b = 9.490 Å, c = 12.014 Å, α = 90.38 °, β = 90.02 °, γ = 97.03 °
Fe ×1 at 0.0667 0.2335 0.1173; neighbours 6 O at 2.00–2.06 Å
Fe ×1 at 0.9061 0.2782 0.6199; neighbours 5 O at 1.91–2.01 Å
Fe ×1 at 0.9445 0.7678 0.8839; neighbours 6 O at 2.00–2.07 Å
Fe ×1 at 0.9816 0.9936 0.4967; neighbours 6 O at 1.97–2.11 Å
Cu ×1 at 0.0579 0.7260 0.3796; neighbours 5 O at 1.89–2.14 Å
Cu ×1 at 0.0073 0.5013 0.0014; neighbours 4 O at 1.93–1.97 Å
Cu ×1 at 0.4385 0.5122 0.7815; neighbours 5 O at 1.94–2.46 Å
Cu ×1 at 0.5066 0.9900 0.2778; neighbours 6 O at 1.92–2.45 Å
Cu ×1 at 0.5838 0.4888 0.2220; neighbours 5 O at 1.87–2.47 Å
Cu ×1 at 0.4842 0.0058 0.7198; neighbours 5 O at 1.91–2.36 Å
Cu ×1 at 0.5061 0.0001 0.9998; neighbours 6 O at 1.96–2.40 Å
Cu ×1 at 0.5027 0.5033 0.4966; neighbours 5 O at 1.91–2.40 Å
B ×1 at 0.9730 0.2361 0.8644; neighbours 3 O at 1.37 Å
B ×1 at 0.0509 0.2636 0.3650; neighbours 3 O at 1.36 Å
B ×1 at 0.0258 0.7666 0.1363; neighbours 3 O at 1.37–1.39 Å
B ×1 at 0.9495 0.7329 0.6350; neighbours 3 O at 1.36–1.39 Å
O ×1 at 0.5206 0.0988 0.1434; neighbours 2 Cu at 1.92–1.96 Å, 2 Fe at 2.01–2.03 Å
O ×1 at 0.4664 0.4002 0.6463; neighbours 2 Fe at 1.91–1.98 Å, 2 Cu at 1.94–2.05 Å
O ×1 at 0.4876 0.9018 0.8549; neighbours 2 Cu at 1.91–1.97 Å, 2 Fe at 2.00–2.04 Å
O ×1 at 0.5592 0.5915 0.3544; neighbours 4 Cu at 1.87–2.14 Å
O ×1 at 0.9718 0.1568 0.9593; neighbours 1 B at 1.37 Å, 2 Cu at 2.00–2.40 Å, 1 Fe at 2.04 Å
O ×1 at 0.0613 0.3387 0.4635; neighbours 1 B at 1.38 Å, 1 Cu at 1.98 Å, 1 Fe at 2.01 Å
O ×1 at 0.0380 0.8449 0.0390; neighbours 1 B at 1.39 Å, 2 Cu at 1.99–2.38 Å, 1 Fe at 2.01 Å
O ×1 at 0.9580 0.6563 0.5392; neighbours 1 B at 1.36 Å, 3 Cu at 1.96–2.40 Å
O ×1 at 0.0241 0.3817 0.8675; neighbours 1 B at 1.37 Å, 2 Cu at 1.96 Å
O ×1 at 0.9532 0.1187 0.3649; neighbours 1 B at 1.37 Å, 1 Fe at 1.99 Å, 2 Cu at 2.01–2.45 Å
O ×1 at 0.9841 0.6214 0.1321; neighbours 1 B at 1.37 Å, 2 Cu at 1.94–1.98 Å
O ×1 at 0.0162 0.8800 0.6356; neighbours 1 B at 1.39 Å, 1 Fe at 2.00 Å, 2 Cu at 2.02–2.36 Å
O ×1 at 0.4044 0.6311 0.9147; neighbours 2 Cu at 1.93–1.96 Å, 2 Fe at 2.01–2.07 Å
O ×1 at 0.4427 0.8975 0.4254; neighbours 2 Cu at 1.97–1.98 Å, 2 Fe at 1.97 Å
O ×1 at 0.6098 0.3699 0.0862; neighbours 2 Cu at 1.93–1.98 Å, 2 Fe at 2.02–2.06 Å
O ×1 at 0.5238 0.1084 0.5762; neighbours 3 Fe at 1.94–2.11 Å, 1 Cu at 1.98 Å
O ×1 at 0.8797 0.6667 0.7357; neighbours 1 B at 1.37 Å, 2 Cu at 1.95–2.46 Å, 1 Fe at 2.02 Å
O ×1 at 0.0498 0.8359 0.2368; neighbours 1 B at 1.37 Å, 3 Cu at 1.96–2.40 Å
O ×1 at 0.1385 0.3303 0.2661; neighbours 1 B at 1.36 Å, 2 Cu at 1.98–2.47 Å, 1 Fe at 2.00 Å
O ×1 at 0.9254 0.1695 0.7618; neighbours 1 B at 1.38 Å, 1 Cu at 2.00 Å, 1 Fe at 2.00 Å
Volume 87.0 Å³ per formula unit, formation energy -14.32 eV per formula unit

LiCu2H2BP2O10
Space group P2_12_12_1 (No. 19), 72 atoms in the conventional cell
Cell: a = 5.285 Å, b = 7.904 Å, c = 17.376 Å
Li ×4 at 0.2588 0.8669 0.4523; neighbours 4 O at 1.90–2.02 Å
Cu ×4 at 0.0543 0.1596 0.5193; neighbours 5 O at 1.91–2.13 Å
Cu ×4 at 0.0357 0.8260 0.6567; neighbours 5 O at 1.94–2.45 Å
B ×4 at 0.2823 0.5868 0.7652; neighbours 4 O at 1.45–1.47 Å
P ×4 at 0.0601 0.4925 0.4076; neighbours 4 O at 1.53–1.55 Å
P ×4 at 0.2549 0.4621 0.6195; neighbours 4 O at 1.52–1.56 Å
H ×4 at 0.0506 0.1376 0.6794; neighbours 1 O at 0.98 Å
H ×4 at 0.3897 0.8387 0.7598; neighbours 1 O at 0.97 Å
O ×4 at 0.1296 0.2904 0.6087; neighbours 1 P at 1.52 Å, 1 Cu at 1.91 Å
O ×4 at 0.0666 0.6064 0.6075; neighbours 1 P at 1.53 Å, 1 Cu at 1.94 Å, 1 Li at 1.94 Å
O ×4 at 0.9717 0.0426 0.7066; neighbours 1 H at 0.98 Å, 1 B at 1.47 Å, 1 Cu at 1.95 Å
O ×4 at 0.9872 0.0173 0.4322; neighbours 1 P at 1.53 Å, 1 Li at 1.90 Å, 1 Cu at 1.92 Å
O ×4 at 0.3000 0.9644 0.5593; neighbours 1 P at 1.53 Å, 1 Li at 2.02 Å, 2 Cu at 2.13–2.45 Å
O ×4 at 0.1843 0.3495 0.4532; neighbours 1 P at 1.53 Å, 2 Cu at 2.01 Å
O ×4 at 0.2747 0.7587 0.7355; neighbours 1 H at 0.97 Å, 1 B at 1.45 Å, 1 Cu at 1.94 Å
O ×4 at 0.0209 0.4306 0.3236; neighbours 1 B at 1.46 Å, 1 P at 1.55 Å
O ×4 at 0.3513 0.4657 0.7045; neighbours 1 B at 1.47 Å, 1 P at 1.56 Å
O ×4 at 0.2332 0.6475 0.4075; neighbours 1 P at 1.53 Å, 1 Li at 1.91 Å, 1 Cu at 1.96 Å
Volume 181.5 Å³ per formula unit, formation energy -36.31 eV per formula unit

Cu3H2B6O13
Space group Fdd2 (No. 43), 192 atoms in the conventional cell
Cell: a = 16.088 Å, b = 16.514 Å, c = 5.622 Å
Cu ×8 at 0.2500 0.2500 0.5099; neighbours 5 O at 2.01–2.12 Å
Cu ×16 at 0.1598 0.4217 0.1216; neighbours 4 O at 1.90–1.98 Å
B ×16 at 0.2672 0.4180 0.6909; neighbours 4 O at 1.45–1.48 Å
B ×16 at 0.1221 0.3775 0.6207; neighbours 4 O at 1.47–1.49 Å
B ×16 at 0.4167 0.2296 0.3009; neighbours 4 O at 1.46–1.48 Å
H ×16 at 0.0245 0.0418 0.7321; neighbours 1 O at 0.96 Å
O ×16 at 0.2913 0.3644 0.4906; neighbours 2 B at 1.47 Å, 1 Cu at 2.01 Å
O ×16 at 0.2527 0.0014 0.1172; neighbours 2 B at 1.46 Å, 1 Cu at 1.90 Å
O ×16 at 0.3326 0.4168 0.8693; neighbours 2 B at 1.45 Å, 1 Cu at 1.92 Å
O ×16 at 0.1893 0.3877 0.7955; neighbours 2 B at 1.47 Å, 1 Cu at 1.98 Å
O ×8 at 0.5000 0.0000 0.1372; neighbours 2 H at 0.96 Å, 1 Cu at 2.12 Å
O ×16 at 0.3652 0.2017 0.5011; neighbours 2 B at 1.47 Å, 1 Cu at 2.02 Å
O ×16 at 0.3784 0.3040 0.2013; neighbours 2 B at 1.48 Å, 1 Cu at 1.96 Å
Volume 186.7 Å³ per formula unit, formation energy -49.87 eV per formula unit

CuH6B2P2O12
Space group Pbca (No. 61), 92 atoms in the conventional cell
Cell: a = 7.797 Å, b = 13.414 Å, c = 8.263 Å
Cu ×4 at 0.5000 0.0000 0.5000; neighbours 4 O at 1.94–1.96 Å
B ×8 at 0.2481 0.8276 0.4268; neighbours 4 O at 1.44–1.49 Å
P ×8 at 0.5851 0.7933 0.3639; neighbours 4 O at 1.50–1.55 Å
H ×8 at 0.2042 0.9755 0.3784; neighbours 1 O at 0.98 Å
H ×8 at 0.3666 0.8808 0.7807; neighbours 1 O at 0.97 Å
H ×8 at 0.5355 0.9248 0.8363; neighbours 1 O at 0.97 Å
O ×8 at 0.6372 0.8816 0.4627; neighbours 1 P at 1.50 Å, 1 Cu at 1.94 Å
O ×8 at 0.3947 0.7648 0.3859; neighbours 1 B at 1.46 Å, 1 P at 1.54 Å
O ×8 at 0.6040 0.8076 0.1802; neighbours 1 B at 1.46 Å, 1 P at 1.54 Å
O ×8 at 0.6901 0.6987 0.4068; neighbours 1 B at 1.49 Å, 1 P at 1.55 Å
O ×8 at 0.2930 0.9320 0.4240; neighbours 1 H at 0.98 Å, 1 B at 1.44 Å, 1 Cu at 1.96 Å
O ×8 at 0.4312 0.9426 0.7801; neighbours 2 H at 0.97 Å
Volume 216.1 Å³ per formula unit, formation energy -43.56 eV per formula unit

CuHo2B4O10
Space group P2_1/c (No. 14), 34 atoms in the conventional cell
Cell: a = 4.534 Å, b = 7.228 Å, c = 9.298 Å, β = 90.62 °
Ho ×4 at 0.9971 0.3962 0.3341; neighbours 8 O at 2.20–2.55 Å
Cu ×2 at 0.0000 0.0000 0.5000; neighbours 6 O at 1.93–2.28 Å
B ×4 at 0.4636 0.2659 0.5824; neighbours 4 O at 1.42–1.53 Å
B ×4 at 0.4699 0.5983 0.1606; neighbours 4 O at 1.43–1.51 Å
O ×4 at 0.2150 0.4094 0.8361; neighbours 1 B at 1.43 Å, 1 Cu at 1.93 Å, 2 Ho at 2.32–2.42 Å
O ×4 at 0.3223 0.0875 0.6383; neighbours 2 B at 1.51–1.53 Å, 1 Cu at 2.04 Å, 1 Ho at 2.36 Å
O ×4 at 0.3523 0.7811 0.5441; neighbours 2 B at 1.48 Å, 1 Cu at 2.28 Å, 1 Ho at 2.34 Å
O ×4 at 0.3387 0.8324 0.7980; neighbours 2 B at 1.50 Å, 2 Ho at 2.52–2.55 Å
O ×4 at 0.2329 0.1117 0.0428; neighbours 1 B at 1.42 Å, 2 Ho at 2.20 Å
Volume 152.3 Å³ per formula unit, formation energy -50.51 eV per formula unit

Cu3B7IO13
Space group F-43c (No. 219), 192 atoms in the conventional cell
Cell: a = 11.953 Å
Cu ×24 at 0.5000 0.2500 0.2500; neighbours 4 O at 2.00 Å, 2 I at 2.99 Å
B ×32 at 0.5804 0.0804 0.9196; neighbours 4 O at 1.43–1.66 Å
B ×24 at 0.2500 0.5000 0.0000; neighbours 4 O at 1.46 Å
I ×8 at 0.7500 0.2500 0.7500; neighbours 6 Cu at 2.99 Å
O ×96 at 0.0989 0.3200 0.0170; neighbours 2 B at 1.43–1.46 Å, 1 Cu at 2.00 Å
O ×8 at 0.0000 0.5000 0.0000; neighbours 4 B at 1.66 Å
Volume 213.5 Å³ per formula unit, formation energy -52.90 eV per formula unit